# Crystal structures (computed, machine-learned potential, ±1.2 kcal/mol per atom)

LuAlSi
Space group Cmcm (No. 63), 12 atoms in the conventional cell
Cell: a = 3.930 Å, b = 10.026 Å, c = 5.587 Å
Lu ×4 at 0.0000 0.3052 0.2500; neighbours 5 Si at 2.83–2.98 Å, 6 Al at 3.10–3.36 Å, 6 Lu at 3.59–3.93 Å
Al ×4 at 0.0000 0.0000 0.0000; neighbours 4 Si at 2.62 Å, 2 Al at 2.79 Å, 6 Lu at 3.10–3.36 Å
Si ×4 at 0.5000 0.1026 0.2500; neighbours 4 Al at 2.62 Å, 5 Lu at 2.83–2.98 Å
Volume 55.0 Å³ per formula unit, formation energy -43 kcal/mol

Lu6Ta4Al43
Space group P6_3/mcm (No. 193), 106 atoms in the conventional cell
Cell: a = 11.002 Å, c = 17.602 Å
Lu ×12 at 0.0000 0.4690 0.0965; neighbours 15 Al at 3.02–3.42 Å, 1 Ta at 3.45 Å, 1 Lu at 3.46 Å
Ta ×2 at 0.0000 0.0000 0.0000; neighbours 12 Al at 2.67–2.88 Å
Ta ×6 at 0.0000 0.2734 0.2500; neighbours 10 Al at 2.61–2.75 Å, 2 Lu at 3.45 Å
Al ×12 at 0.5933 0.4442 0.2500; neighbours 1 Ta at 2.69 Å, 7 Al at 2.72–2.86 Å, 2 Lu at 3.06 Å
Al ×12 at 0.0000 0.8409 0.6149; neighbours 2 Ta at 2.67–2.69 Å, 7 Al at 2.73–2.92 Å, 1 Lu at 3.42 Å
Al ×12 at 0.4942 0.2471 0.0000; neighbours 8 Al at 2.71–3.01 Å, 4 Lu at 3.10–3.40 Å
Al ×6 at 0.0000 0.8510 0.2500; neighbours 2 Ta at 2.61 Å, 10 Al at 2.84–2.92 Å
Al ×8 at 0.6667 0.3333 0.1244; neighbours 9 Al at 2.69–2.83 Å, 3 Lu at 3.23 Å
Al ×12 at 0.0000 0.7427 0.0295; neighbours 9 Al at 2.71–3.01 Å, 1 Ta at 2.88 Å, 2 Lu at 3.22–3.23 Å
Al ×24 at 0.3962 0.2373 0.1610; neighbours 7 Al at 2.69–3.01 Å, 1 Ta at 2.75 Å, 2 Lu at 3.02–3.29 Å
Volume 922.5 Å³ per formula unit, formation energy -376 kcal/mol

Lu6Ti4Al43
Space group P6_3/mcm (No. 193), 106 atoms in the conventional cell
Cell: a = 10.960 Å, c = 17.606 Å
Lu ×12 at 0.0000 0.4700 0.0965; neighbours 15 Al at 3.03–3.46 Å, 1 Ti at 3.46 Å, 1 Lu at 3.46 Å
Ti ×2 at 0.0000 0.0000 0.0000; neighbours 12 Al at 2.67–2.84 Å
Ti ×6 at 0.0000 0.2734 0.2500; neighbours 10 Al at 2.60–2.71 Å, 2 Lu at 3.46 Å
Al ×12 at 0.5953 0.4464 0.2500; neighbours 1 Ti at 2.66 Å, 7 Al at 2.74–2.83 Å, 2 Lu at 3.05 Å
Al ×12 at 0.0000 0.8443 0.6164; neighbours 2 Ti at 2.67–2.68 Å, 9 Al at 2.72–2.96 Å, 1 Lu at 3.46 Å
Al ×12 at 0.4947 0.2474 0.0000; neighbours 6 Al at 2.72–2.83 Å, 4 Lu at 3.09–3.38 Å
Al ×6 at 0.0000 0.8529 0.2500; neighbours 2 Ti at 2.60 Å, 10 Al at 2.79–2.88 Å
Al ×8 at 0.6667 0.3333 0.1250; neighbours 9 Al at 2.71–2.82 Å, 3 Lu at 3.22 Å
Al ×12 at 0.0000 0.7451 0.0289; neighbours 9 Al at 2.72–2.97 Å, 1 Ti at 2.84 Å, 2 Lu at 3.23 Å
Al ×24 at 0.3938 0.2353 0.1626; neighbours 7 Al at 2.71–3.01 Å, 1 Ti at 2.71 Å, 2 Lu at 3.03–3.29 Å
Volume 915.8 Å³ per formula unit, formation energy -402 kcal/mol

MgAl2
Space group P6_3/mmc (No. 194), 12 atoms in the conventional cell
Cell: a = 5.426 Å, c = 8.735 Å
Mg ×4 at 0.3333 0.6667 0.0651; neighbours 12 Al at 3.15–3.18 Å, 4 Mg at 3.23–3.33 Å
Al ×2 at 0.0000 0.0000 0.0000; neighbours 6 Al at 2.71 Å, 6 Mg at 3.18 Å
Al ×6 at 0.1707 0.3415 0.7500; neighbours 6 Al at 2.65–2.78 Å, 6 Mg at 3.15 Å
Volume 55.7 Å³ per formula unit, formation energy -1 kcal/mol

Mg2Al3
Space group I4_1/amd (No. 141), 40 atoms in the conventional cell, origin choice 2
Cell: a = 6.451 Å, c = 19.028 Å
Mg ×16 at 0.5000 0.9720 0.6671; neighbours 3 Mg at 2.86–3.00 Å, 8 Al at 2.88–3.23 Å
Al ×16 at 0.0000 0.5400 0.6790; neighbours 5 Al at 2.71–2.82 Å, 5 Mg at 2.93–3.23 Å
Al ×8 at 0.5000 0.0000 0.5000; neighbours 4 Al at 2.82 Å, 6 Mg at 2.88–3.19 Å
Volume 99.0 Å³ per formula unit, formation energy 11 kcal/mol

MgAl3
Space group I4/mmm (No. 139), 8 atoms in the conventional cell
Cell: a = 4.112 Å, c = 8.322 Å
Mg ×2 at 0.0000 0.0000 0.0000; neighbours 12 Al at 2.91–2.93 Å
Al ×2 at 0.0000 0.0000 0.5000; neighbours 4 Mg at 2.91 Å, 8 Al at 2.93 Å
Al ×4 at 0.0000 0.5000 0.7500; neighbours 8 Al at 2.91–2.93 Å, 4 Mg at 2.93 Å
Volume 70.4 Å³ per formula unit, formation energy 0 kcal/mol

MgAl
Space group Pm-3m (No. 221), 2 atoms in the conventional cell
Cell: a = 3.376 Å
Mg ×1 at 0.0000 0.0000 0.0000; neighbours 8 Al at 2.92 Å, 6 Mg at 3.38 Å
Al ×1 at 0.5000 0.5000 0.5000; neighbours 8 Mg at 2.92 Å
Volume 38.5 Å³ per formula unit, formation energy 3 kcal/mol

MgAl
Space group R-3m (No. 166), 6 atoms in the conventional cell
Cell: a = 3.047 Å, c = 14.415 Å
Mg ×3 at 0.6667 0.3333 0.8333; neighbours 6 Al at 2.98 Å, 6 Mg at 3.05 Å
Al ×3 at 0.0000 0.0000 0.0000; neighbours 6 Mg at 2.98 Å
Volume 38.6 Å³ per formula unit, formation energy 1 kcal/mol